Relaxed crystal structures (computed, from a machine-learned potential, ±5 kJ/mol per atom)

CsAl
Space group Fd-3m (No. 227), 16 atoms in the conventional cell, origin choice 2
Cell: a = 8.173 Å
Cs ×8 at 0.3750 0.8750 0.3750; neighbours 16 Cs at 3.54–5.78 Å, 10 Al at 3.54–4.09 Å
Al ×8 at 0.6250 0.1250 0.1250; neighbours 10 Cs at 3.54–4.09 Å
Volume 68.2 Å³ per formula unit, formation energy 75 kJ/mol

CsCuAlF6
Space group P2_1/c (No. 14), 36 atoms in the conventional cell
Cell: a = 7.106 Å, b = 6.989 Å, c = 12.096 Å, β = 123.22 °
Cs ×4 at 0.8787 0.5122 0.6284; neighbours 16 F at 3.00–3.83 Å
Al ×2 at 0.5000 0.0000 0.5000; neighbours 6 F at 1.79–1.82 Å
Al ×2 at 0.0000 0.0000 0.5000; neighbours 6 F at 1.78–1.85 Å
Cu ×4 at 0.5080 0.7237 0.2574; neighbours 6 F at 1.90–2.18 Å
F ×4 at 0.4299 0.9689 0.1766; neighbours 2 Cu at 1.90 Å, 3 Cs at 3.11–3.63 Å
F ×4 at 0.2172 0.5334 0.9623; neighbours 2 Al at 1.82–1.85 Å, 3 Cs at 3.39–3.76 Å
F ×4 at 0.6106 0.8459 0.6403; neighbours 1 Al at 1.79 Å, 1 Cu at 1.98 Å, 2 Cs at 3.06–3.35 Å
F ×4 at 0.8447 0.1472 0.3571; neighbours 1 Al at 1.78 Å, 1 Cu at 2.16 Å, 2 Cs at 3.03–3.11 Å
F ×4 at 0.4577 0.7963 0.3990; neighbours 1 Al at 1.79 Å, 1 Cu at 2.00 Å, 3 Cs at 3.10–3.83 Å
F ×4 at 0.1405 0.2064 0.5963; neighbours 1 Al at 1.78 Å, 1 Cu at 2.18 Å, 3 Cs at 3.00–3.67 Å
Volume 125.6 Å³ per formula unit, formation energy -2712 kJ/mol

Cs3AlF6
Space group Fm-3m (No. 225), 40 atoms in the conventional cell
Cell: a = 9.188 Å
Cs ×8 at 0.7500 0.2500 0.7500; neighbours 12 F at 3.28 Å
Cs ×4 at 0.0000 0.0000 0.0000; neighbours 6 F at 2.78 Å
Al ×4 at 0.0000 0.5000 0.0000; neighbours 6 F at 1.81 Å
F ×24 at 0.6970 0.0000 0.0000; neighbours 1 Al at 1.81 Å, 5 Cs at 2.78–3.28 Å
Volume 193.9 Å³ per formula unit, formation energy -3323 kJ/mol
Same arrangement of atoms: Rb3IrF6, Rb3MoF6, Cs3AsF6, Rb3InF6

CsAlH4O2F4
Space group C2/c (No. 15), 48 atoms in the conventional cell
Cell: a = 11.490 Å, b = 6.552 Å, c = 8.801 Å, β = 123.32 °
Cs ×4 at 0.5000 0.2722 0.7500; neighbours 8 F at 2.98–3.16 Å, 4 O at 3.26–3.84 Å
Al ×4 at 0.2500 0.7500 0.5000; neighbours 4 F at 1.78–1.80 Å, 2 O at 1.93 Å
H ×8 at 0.3170 0.9028 0.8114; neighbours 1 O at 0.98 Å
H ×8 at 0.4451 0.7716 0.8383; neighbours 1 O at 0.98 Å
O ×8 at 0.3580 0.8417 0.7490; neighbours 2 H at 0.98 Å, 1 Al at 1.93 Å, 2 Cs at 3.26–3.84 Å
F ×8 at 0.5934 0.3303 0.4782; neighbours 1 Al at 1.78 Å, 2 Cs at 3.10–3.14 Å
F ×8 at 0.2318 0.5005 0.5691; neighbours 1 Al at 1.80 Å, 2 Cs at 2.98–3.16 Å
Volume 138.4 Å³ per formula unit, formation energy -2798 kJ/mol

Cs2AlInF6
Space group Fm-3m (No. 225), 40 atoms in the conventional cell
Cell: a = 8.956 Å
Cs ×8 at 0.7500 0.2500 0.7500; neighbours 12 F at 3.19 Å
Al ×4 at 0.5000 0.0000 0.0000; neighbours 6 F at 1.81 Å
In ×4 at 0.5000 0.0000 0.5000; neighbours 6 F at 2.66 Å
F ×24 at 0.7026 0.0000 0.0000; neighbours 1 Al at 1.81 Å, 1 In at 2.66 Å, 4 Cs at 3.19 Å
Volume 179.6 Å³ per formula unit, formation energy -3062 kJ/mol

Cs2KAlF6
Space group Fm-3m (No. 225), 40 atoms in the conventional cell
Cell: a = 8.799 Å
Cs ×8 at 0.2500 0.2500 0.7500; neighbours 12 F at 3.13 Å
K ×4 at 0.0000 0.0000 0.0000; neighbours 6 F at 2.58 Å
Al ×4 at 0.0000 0.5000 0.0000; neighbours 6 F at 1.82 Å
F ×24 at 0.5000 0.5000 0.7065; neighbours 1 Al at 1.82 Å, 1 K at 2.58 Å, 4 Cs at 3.13 Å
Volume 170.3 Å³ per formula unit, formation energy -3372 kJ/mol
Same arrangement of atoms: Rb2KCrF6

Cs2NaAlF6
Space group R-3m (No. 166), 60 atoms in the conventional cell
Cell: a = 6.122 Å, c = 29.591 Å
Cs ×6 at 0.3333 0.6667 0.4473; neighbours 12 F at 3.10–3.30 Å
Cs ×6 at 0.0000 0.0000 0.3720; neighbours 12 F at 3.05–3.13 Å
Na ×6 at 0.6667 0.3333 0.4313; neighbours 6 F at 2.27–2.33 Å
Al ×3 at 0.3333 0.6667 0.6667; neighbours 6 F at 1.81 Å
Al ×3 at 0.0000 0.0000 0.5000; neighbours 6 F at 1.82 Å
F ×18 at 0.1413 0.2826 0.5350; neighbours 1 Al at 1.82 Å, 1 Na at 2.27 Å, 4 Cs at 3.12–3.30 Å
F ×18 at 0.5294 0.0589 0.3698; neighbours 1 Al at 1.81 Å, 1 Na at 2.33 Å, 4 Cs at 3.05–3.10 Å
Volume 160.1 Å³ per formula unit, formation energy -3358 kJ/mol
Same arrangement of atoms: Cs2NaVF6, Cs2NaGaF6, Cs2NaCoF6, Cs2NaCrF6

CsPdAlF6
Space group Pnma (No. 62), 36 atoms in the conventional cell
Cell: a = 7.477 Å, b = 7.137 Å, c = 10.182 Å
Cs ×4 at 0.4948 0.7500 0.3579; neighbours 16 F at 2.97–3.93 Å
Al ×4 at 0.0000 0.5000 0.5000; neighbours 6 F at 1.79 Å
Pd ×4 at 0.2555 0.7500 0.7477; neighbours 6 F at 2.13–2.18 Å
F ×8 at 0.8247 0.4783 0.3812; neighbours 1 Al at 1.79 Å, 1 Pd at 2.18 Å, 3 Cs at 3.15–3.93 Å
F ×8 at 0.6629 0.4833 0.1282; neighbours 1 Al at 1.79 Å, 1 Pd at 2.18 Å, 2 Cs at 3.13–3.27 Å
F ×4 at 0.4929 0.2500 0.3511; neighbours 2 Pd at 2.13 Å, 3 Cs at 2.97–3.57 Å
F ×4 at 0.5050 0.2500 0.9767; neighbours 2 Al at 1.80 Å, 3 Cs at 3.41–3.93 Å
Volume 135.8 Å³ per formula unit, formation energy -2530 kJ/mol